## Relaxed crystal structures (computed, from a machine-learned potential, ±0.7 kcal/mol per atom)

### Ca2Bi3P3O12
Space group P-1 (No. 2), 40 atoms in the conventional cell
Cell: a = 6.951 Å, b = 9.431 Å, c = 9.845 Å, α = 62.17 °, β = 89.75 °, γ = 88.41 °
Ca ×2 at 0.0131 0.6653 0.6797; neighbours 9 O at 2.41–2.70 Å
Ca ×2 at 0.4737 0.3609 0.2961; neighbours 7 O at 2.36–2.64 Å
Bi ×2 at 0.7446 0.0164 0.7164; neighbours 6 O at 2.26–2.82 Å
Bi ×2 at 0.7400 0.7491 0.2345; neighbours 5 O at 2.29–2.67 Å
Bi ×2 at 0.8299 0.0942 0.0055; neighbours 1 Bi at 2.95 Å
P ×2 at 0.7525 0.3759 0.5866; neighbours 4 O at 1.51–1.57 Å
P ×2 at 0.7487 0.5803 0.0465; neighbours 4 O at 1.52–1.57 Å
P ×2 at 0.7440 0.0110 0.4025; neighbours 4 O at 1.53–1.57 Å
O ×2 at 0.7052 0.4453 0.4151; neighbours 1 P at 1.53 Å, 2 Ca at 2.36–2.56 Å, 1 Bi at 2.59 Å
O ×2 at 0.7338 0.3982 0.1289; neighbours 1 P at 1.52 Å, 2 Ca at 2.36–2.43 Å
O ×2 at 0.6988 0.1384 0.4595; neighbours 1 P at 1.57 Å, 1 Bi at 2.26 Å, 2 Ca at 2.48–2.67 Å
O ×2 at 0.9337 0.2644 0.6166; neighbours 1 P at 1.56 Å, 2 Bi at 2.48–2.67 Å, 1 Ca at 2.70 Å
O ×2 at 0.9226 0.6207 0.1213; neighbours 1 P at 1.56 Å, 1 Bi at 2.34 Å, 1 Ca at 2.51 Å
O ×2 at 0.4042 0.7484 0.3198; neighbours 1 P at 1.57 Å, 2 Bi at 2.29–2.48 Å
O ×2 at 0.9400 0.0579 0.3255; neighbours 1 P at 1.53 Å, 1 Bi at 2.38 Å, 1 Ca at 2.62 Å
O ×2 at 0.4267 0.3475 0.9034; neighbours 1 P at 1.57 Å, 1 Bi at 2.29 Å, 1 Ca at 2.64 Å
O ×2 at 0.4109 0.9724 0.7138; neighbours 1 P at 1.53 Å, 1 Bi at 2.37 Å
O ×2 at 0.7630 0.6554 0.8716; neighbours 1 P at 1.53 Å, 2 Ca at 2.39–2.53 Å
O ×2 at 0.7469 0.8462 0.5448; neighbours 1 P at 1.53 Å, 2 Ca at 2.41–2.43 Å, 1 Bi at 2.82 Å
O ×2 at 0.7708 0.5041 0.6363; neighbours 1 P at 1.51 Å, 2 Ca at 2.37–2.47 Å
Volume 285.3 Å³ per formula unit, formation energy −1092 kcal/mol

### CaBiTiP3O12
Space group R3c (No. 161), 108 atoms in the conventional cell
Cell: a = 8.844 Å, c = 20.809 Å
Ca ×6 at 0.6667 0.3333 0.3399; neighbours 6 O at 2.35–2.38 Å
Ti ×6 at 0.6667 0.3333 0.1811; neighbours 6 O at 1.91–2.09 Å
Bi ×6 at 0.6667 0.3333 0.0041; neighbours 6 O at 2.23–2.28 Å
P ×18 at 0.6503 0.6686 0.9151; neighbours 4 O at 1.50–1.59 Å
O ×18 at 0.4007 0.3133 0.0148; neighbours 1 P at 1.50 Å, 1 Bi at 2.28 Å
O ×18 at 0.8254 0.8415 0.9186; neighbours 1 P at 1.54 Å, 1 Ti at 2.09 Å, 1 Ca at 2.35 Å
O ×18 at 0.6721 0.5110 0.9266; neighbours 1 P at 1.52 Å, 1 Bi at 2.23 Å, 1 Ca at 2.38 Å
O ×18 at 0.8567 0.5108 0.1331; neighbours 1 P at 1.59 Å, 1 Ti at 1.91 Å
Volume 234.9 Å³ per formula unit, formation energy −1080 kcal/mol

### CaPrBi2O6
Space group Pmn2_1 (No. 31), 20 atoms in the conventional cell
Cell: a = 8.445 Å, b = 6.123 Å, c = 5.817 Å
Ca ×2 at 0.0000 0.1965 0.4872; neighbours 8 O at 2.32–3.06 Å
Pr ×2 at 0.0000 0.6855 0.0189; neighbours 8 O at 2.32–3.08 Å
Bi ×4 at 0.2492 0.2459 0.0022; neighbours 6 O at 2.24–2.32 Å
O ×2 at 0.5000 0.1748 0.1476; neighbours 2 Bi at 2.32 Å, 1 Pr at 2.32 Å, 1 Ca at 2.46 Å
O ×4 at 0.1777 0.9365 0.1809; neighbours 2 Bi at 2.24–2.26 Å, 1 Pr at 2.35 Å, 2 Ca at 2.82–3.06 Å
O ×4 at 0.8214 0.4448 0.3087; neighbours 2 Bi at 2.24–2.29 Å, 1 Ca at 2.38 Å, 2 Pr at 2.70–3.08 Å
O ×2 at 0.5000 0.6768 0.3636; neighbours 2 Bi at 2.30 Å, 1 Ca at 2.32 Å, 1 Pr at 2.40 Å
Volume 150.4 Å³ per formula unit, formation energy −490 kcal/mol

### Ca2BiSbO6
Space group Fm-3m (No. 225), 40 atoms in the conventional cell
Cell: a = 8.361 Å
Ca ×8 at 0.2500 0.7500 0.2500; neighbours 12 O at 2.96 Å
Bi ×4 at 0.5000 0.0000 0.0000; neighbours 6 O at 2.23 Å
Sb ×4 at 0.5000 0.0000 0.5000; neighbours 6 O at 1.95 Å
O ×24 at 0.2666 0.0000 0.5000; neighbours 1 Sb at 1.95 Å, 1 Bi at 2.23 Å, 4 Ca at 2.96 Å
Volume 146.1 Å³ per formula unit, formation energy −462 kcal/mol
Same arrangement of atoms: Rb2GaAuCl6, Ba2CoWO6, Ba2NdUO6, Sr2TbSnO6